Crystal structure (computed, ±0.03 eV per atom)

### Cs6Cl4O
Space group R-3c (No. 167), 66 atoms in the conventional cell
Cell: a = 13.078 Å, c = 16.494 Å
Cs ×36 at 0.0329 0.8425 0.4002; neighbours 1 O at 2.83 Å, 5 Cl at 3.38–3.71 Å
Cl ×6 at 0.6667 0.3333 0.5833; neighbours 6 Cs at 3.38 Å
Cl ×18 at 0.6172 0.0000 0.2500; neighbours 8 Cs at 3.49–3.71 Å
O ×6 at 0.6667 0.3333 0.3333; neighbours 6 Cs at 2.83 Å
Volume 407.2 Å³ per formula unit, formation energy -22.08 eV per formula unit